Crystal structures of KMg6Cu (calculated, machine-learned potential, ±1.2 kcal/mol)

A) Pm, 214.4 Å³ per formula unit, energy above the lowest 0.0 kcal/mol; a = 5.257 Å, b = 4.815 Å, c = 16.960 Å, β = 92.7 °
   K: 1 Cu at 3.18 Å, 12 Mg at 3.71–4.05 Å, 2 K at 4.82 Å
   Mg: 0 to 2 Cu at 2.56–2.94 Å, 5 to 9 Mg at 2.91–3.49 Å, 0 to 4 K at 3.71–4.05 Å
   Cu: 7 Mg at 2.56–2.94 Å, 1 K at 3.18 Å

B) Amm2, 202.1 Å³ per formula unit, energy above the lowest 11.9 kcal/mol; a = 4.827 Å, b = 6.264 Å, c = 13.364 Å
   K: 14 Mg at 3.26–4.20 Å, 2 Cu at 3.46 Å, 2 K at 4.83 Å
   Mg: 0 to 2 Cu at 2.65–3.31 Å, 6 to 8 Mg at 2.97–3.33 Å, 2 to 4 K at 3.26–4.20 Å
   Cu: 8 Mg at 2.65–3.31 Å, 2 K at 3.46 Å

Crystal structures of KMg6FeO8 (±2 kcal/mol)

A) Amm2, 165.3 Å³ per formula unit, energy above the lowest 0.0 kcal/mol
   K: 8 O at 2.19–3.53 Å
   Mg: 6 O at 1.93–2.24 Å
   Fe: 6 O at 1.86–2.53 Å
   O: 0 to 2 Fe at 1.86–2.53 Å, 2 to 6 Mg at 1.93–2.24 Å, 0 to 2 K at 2.19–3.53 Å

B) P4/mmm, 165.0 Å³ per formula unit, energy above the lowest 2.0 kcal/mol
   K: 6 O at 2.21–2.38 Å
   Mg: 6 O at 2.06–2.23 Å
   Fe: 6 O at 1.85–2.21 Å
   O: 0 to 2 Fe at 1.85–2.21 Å, 4 to 6 Mg at 2.06–2.23 Å, 0 to 2 K at 2.21–2.38 Å

Crystal structures of KMg6Ga (±5 kJ/mol)

A) Pm, 205.5 Å³ per formula unit, relative energy 5.1 kJ/mol
   K: 2 Ga at 3.27–3.77 Å, 11 Mg at 3.44–3.58 Å, 2 K at 4.93 Å
   Mg: 0 to 2 Ga at 2.80–3.08 Å, 6 to 10 Mg at 2.96–3.51 Å, 1 to 2 K at 3.44–3.58 Å
   Ga: 6 Mg at 2.80–3.08 Å, 2 K at 3.27–3.77 Å
B) Pm, 209.6 Å³ per formula unit, relative energy 0.0 kJ/mol
   K: 13 Mg at 3.18–4.25 Å, 2 Ga at 3.32 Å, 2 K at 4.54 Å
   Mg: 0 to 2 Ga at 2.74–3.15 Å, 7 to 9 Mg at 3.02–3.38 Å, 1 to 4 K at 3.18–4.25 Å
   Ga: 6 Mg at 2.74–3.15 Å, 2 K at 3.32 Å